# Crystal structure (calculated, ±0.03 eV/atom)

Sm9InSi3S21
Space group R3 (No. 146), 204 atoms in the conventional cell
Cell: a = 17.333 Å, c = 16.880 Å
Sm ×9 at 0.4658 0.1705 0.5215; neighbours 8 S at 2.79–2.98 Å
Sm ×9 at 0.8103 0.8462 0.5258; neighbours 8 S at 2.73–3.07 Å
Sm ×9 at 0.1337 0.5009 0.5303; neighbours 8 S at 2.80–3.08 Å
Sm ×9 at 0.5229 0.8209 0.6927; neighbours 8 S at 2.73–3.07 Å
Sm ×9 at 0.2007 0.1637 0.3629; neighbours 8 S at 2.82–3.07 Å
Sm ×9 at 0.2000 0.1645 0.6887; neighbours 8 S at 2.78–2.99 Å
In ×3 at 0.0000 0.0000 0.7715; neighbours 6 S at 2.58–2.61 Å
In ×3 at 0.0000 0.0000 0.2713; neighbours 6 S at 2.58–2.61 Å
Si ×9 at 0.6642 0.9980 0.5547; neighbours 4 S at 2.09–2.14 Å
Si ×9 at 0.0029 0.3340 0.3880; neighbours 4 S at 2.09–2.13 Å
S ×9 at 0.9983 0.3277 0.5977; neighbours 1 Si at 2.09 Å, 3 Sm at 2.96–3.03 Å
S ×9 at 0.6642 0.0021 0.4311; neighbours 1 Si at 2.09 Å, 3 Sm at 2.96–3.04 Å
S ×9 at 0.9719 0.8600 0.1906; neighbours 1 In at 2.61 Å, 4 Sm at 2.82–3.07 Å
S ×9 at 0.9732 0.8557 0.5217; neighbours 4 Sm at 2.73–2.96 Å
S ×9 at 0.9767 0.8624 0.8507; neighbours 1 In at 2.58 Å, 4 Sm at 2.85–3.07 Å
S ×9 at 0.0253 0.1383 0.3503; neighbours 1 In at 2.58 Å, 4 Sm at 2.85–3.07 Å
S ×9 at 0.0259 0.1394 0.6909; neighbours 1 In at 2.61 Å, 4 Sm at 2.83–3.08 Å
S ×9 at 0.6932 0.4769 0.3551; neighbours 4 Sm at 2.73–2.95 Å
S ×9 at 0.6843 0.8958 0.6031; neighbours 1 Si at 2.13 Å, 3 Sm at 2.86–3.02 Å
S ×9 at 0.3576 0.2330 0.2713; neighbours 1 Si at 2.13 Å, 3 Sm at 2.82–2.94 Å
S ×9 at 0.3578 0.2359 0.6030; neighbours 1 Si at 2.14 Å, 3 Sm at 2.78–2.97 Å
S ×9 at 0.9796 0.4338 0.4375; neighbours 1 Si at 2.13 Å, 3 Sm at 2.80–3.03 Å
S ×9 at 0.3071 0.0969 0.4357; neighbours 1 Si at 2.13 Å, 3 Sm at 2.79–2.92 Å
S ×9 at 0.6473 0.7713 0.4375; neighbours 1 Si at 2.13 Å, 3 Sm at 2.87–2.99 Å
Volume 732.0 Å³ per formula unit, formation energy -1.889 eV/atom
Same arrangement of atoms: Sm9AlSi3S21, Y9AlGe3S21, La9InSi3S21

* * *

# Crystal structures (±3 kJ/mol per atom)

### Sm3InS6
Space group Pnnm (No. 58), 40 atoms in the conventional cell
Cell: a = 13.538 Å, b = 16.480 Å, c = 3.889 Å
Sm ×4 at 0.6869 0.3541 0.0000; neighbours 7 S at 2.75–2.91 Å
Sm ×4 at 0.7471 0.1062 0.5000; neighbours 8 S at 2.80–3.12 Å
Sm ×4 at 0.9582 0.2778 0.5000; neighbours 8 S at 2.81–2.92 Å
In ×2 at 0.5000 0.0000 0.5000; neighbours 6 S at 2.43–2.70 Å
In ×2 at 0.5000 0.5000 0.5000; neighbours 6 S at 2.60 Å
S ×4 at 0.9779 0.1038 0.5000; neighbours 2 In at 2.61 Å, 3 Sm at 2.88–3.12 Å
S ×4 at 0.6906 0.4802 0.5000; neighbours 1 In at 2.60 Å, 4 Sm at 2.85–2.97 Å
S ×4 at 0.8859 0.3860 0.0000; neighbours 1 In at 2.43 Å, 3 Sm at 2.75–2.81 Å
S ×4 at 0.6097 0.2521 0.5000; neighbours 5 Sm at 2.77–3.04 Å
S ×4 at 0.9063 0.5841 0.5000; neighbours 2 In at 2.70 Å, 3 Sm at 2.87–2.92 Å
S ×4 at 0.6827 0.7137 0.5000; neighbours 5 Sm at 2.80–2.92 Å
Volume 216.9 Å³ per formula unit, formation energy -1922 kJ/mol

### In10SnS14
Space group Pm (No. 6), 25 atoms in the conventional cell
Cell: a = 8.960 Å, b = 3.865 Å, c = 16.791 Å, β = 100.85 °
In ×1 at 0.5318 0.5000 0.6100; neighbours 6 S at 2.53–2.81 Å
In ×1 at 0.4794 0.0000 0.4004; neighbours 6 S at 2.56–2.66 Å
In ×1 at 0.5238 0.5000 0.0999; neighbours 5 S at 2.46–2.84 Å, 1 In at 2.73 Å
In ×1 at 0.4230 0.0000 0.8575; neighbours 4 S at 2.52–3.29 Å, 1 In at 2.75 Å
In ×1 at 0.8374 0.5000 0.4766; neighbours 6 S at 2.48–2.66 Å
In ×1 at 0.1662 0.0000 0.5471; neighbours 6 S at 2.49–2.97 Å
In ×1 at 0.1432 0.5000 0.9463; neighbours 6 S at 2.51–2.71 Å
In ×1 at 0.8623 0.0000 0.0491; neighbours 6 S at 2.59–2.65 Å
In ×1 at 0.3116 0.5000 0.1969; neighbours 4 S at 2.49–3.42 Å, 1 In at 2.73 Å
In ×1 at 0.6972 0.0000 0.8063; neighbours 4 S at 2.51–3.32 Å, 1 In at 2.75 Å
Sn ×1 at 0.8869 0.5000 0.2745; neighbours 5 S at 2.73–3.00 Å
S ×1 at 0.0629 0.5000 0.0920; neighbours 4 In at 2.57–2.68 Å
S ×1 at 0.9496 0.0000 0.9104; neighbours 4 In at 2.59 Å
S ×1 at 0.3483 0.5000 0.4710; neighbours 5 In at 2.59–2.97 Å
S ×1 at 0.6797 0.0000 0.5310; neighbours 5 In at 2.56–2.81 Å
S ×1 at 0.6336 0.5000 0.3434; neighbours 4 In at 2.61–3.42 Å, 1 Sn at 2.73 Å
S ×1 at 0.3918 0.0000 0.6592; neighbours 5 In at 2.49–3.32 Å
S ×1 at 0.0374 0.5000 0.6011; neighbours 3 In at 2.48–2.51 Å
S ×1 at 0.9773 0.0000 0.4114; neighbours 3 In at 2.57–2.65 Å, 2 Sn at 3.00 Å
S ×1 at 0.6795 0.5000 0.9941; neighbours 3 In at 2.46–2.59 Å
S ×1 at 0.3490 0.0000 0.0004; neighbours 5 In at 2.61–2.83 Å
S ×1 at 0.2450 0.5000 0.8166; neighbours 3 In at 2.51 Å
S ×1 at 0.7354 0.0000 0.1763; neighbours 3 In at 2.60–2.84 Å, 2 Sn at 2.73 Å
S ×1 at 0.7615 0.5000 0.7236; neighbours 3 In at 2.51–2.53 Å
S ×1 at 0.2554 0.0000 0.2802; neighbours 3 In at 2.49–2.56 Å
Volume 571.1 Å³ per formula unit, formation energy -1657 kJ/mol

### In10Sn6S21
Space group P1 (No. 1), 74 atoms in the conventional cell
Cell: a = 3.840 Å, b = 15.522 Å, c = 27.472 Å, α = 84.72 °, β = 89.54 °, γ = 89.51 °
In: neighbours 6 S at 2.44–3.19 Å
Sn: neighbours 4 to 7 S at 2.61–3.40 Å
S: neighbours 0 to 6 In at 2.44–3.19 Å, 0 to 5 Sn at 2.61–3.40 Å
Volume 815.3 Å³ per formula unit, formation energy -2358 kJ/mol

### In2Sn3S7
Space group P2_1/m (No. 11), 24 atoms in the conventional cell
Cell: a = 11.360 Å, b = 3.752 Å, c = 12.941 Å, β = 105.96 °
In ×2 at 0.5306 0.2500 0.8893; neighbours 6 S at 2.53–2.75 Å
In ×2 at 0.5130 0.7500 0.6233; neighbours 6 S at 2.58–2.68 Å
Sn ×2 at 0.1089 0.2500 0.1140; neighbours 6 S at 2.53–2.62 Å
Sn ×2 at 0.8135 0.7500 0.4999; neighbours 6 S at 2.77–3.19 Å
Sn ×2 at 0.8300 0.7500 0.2226; neighbours 8 S at 2.73–3.35 Å
S ×2 at 0.1212 0.7500 0.9762; neighbours 5 Sn at 2.55–3.35 Å
S ×2 at 0.3603 0.7500 0.4343; neighbours 3 In at 2.58 Å, 2 Sn at 3.01 Å
S ×2 at 0.0877 0.7500 0.2383; neighbours 3 Sn at 2.53–2.88 Å
S ×2 at 0.6130 0.7500 0.3203; neighbours 3 In at 2.58–2.75 Å, 2 Sn at 2.77–3.06 Å
S ×2 at 0.6554 0.7500 0.8264; neighbours 1 Sn at 2.57 Å, 3 In at 2.61–2.68 Å
S ×2 at 0.6180 0.2500 0.0916; neighbours 3 In at 2.53–2.58 Å, 2 Sn at 3.15 Å
S ×2 at 0.9005 0.2500 0.3809; neighbours 5 Sn at 2.73–3.19 Å
Volume 265.2 Å³ per formula unit, formation energy -674 kJ/mol

### In6Sn8S19
Space group P1 (No. 1), 33 atoms in the conventional cell
Cell: a = 3.804 Å, b = 14.719 Å, c = 14.783 Å, α = 63.03 °, β = 83.23 °, γ = 82.70 °
In ×1 at 0.3956 0.0789 0.1328; neighbours 6 S at 2.59–2.68 Å
In ×1 at 0.6013 0.9221 0.8613; neighbours 6 S at 2.58–2.73 Å
In ×1 at 0.9787 0.1436 0.8850; neighbours 6 S at 2.56–2.71 Å
In ×1 at 0.0222 0.8535 0.1148; neighbours 6 S at 2.51–2.88 Å
In ×1 at 0.2544 0.8919 0.5921; neighbours 6 S at 2.56–2.66 Å
In ×1 at 0.2066 0.3460 0.2347; neighbours 6 S at 2.57–2.68 Å
Sn ×1 at 0.6880 0.6026 0.0757; neighbours 8 S at 2.65–3.40 Å
Sn ×1 at 0.2791 0.3957 0.9473; neighbours 7 S at 2.75–3.29 Å
Sn ×1 at 0.5770 0.2230 0.6167; neighbours 8 S at 2.69–3.40 Å
Sn ×1 at 0.4425 0.7767 0.3757; neighbours 6 S at 2.66–3.40 Å
Sn ×1 at 0.7395 0.1087 0.4057; neighbours 6 S at 2.48–2.65 Å
Sn ×1 at 0.7832 0.6524 0.7644; neighbours 6 S at 2.55–2.60 Å
Sn ×1 at 0.7085 0.5218 0.3806; neighbours 6 S at 2.60–3.35 Å
Sn ×1 at 0.3625 0.4644 0.6448; neighbours 7 S at 2.71–3.35 Å
S ×1 at 0.6692 0.2945 0.3667; neighbours 2 Sn at 2.51–3.34 Å, 2 In at 2.57 Å
S ×1 at 0.3235 0.6981 0.6330; neighbours 3 Sn at 2.57–3.35 Å, 1 In at 2.62 Å
S ×1 at 0.9186 0.9494 0.2219; neighbours 3 In at 2.53–2.59 Å, 2 Sn at 3.14–3.18 Å
S ×1 at 0.0749 0.0529 0.7698; neighbours 3 In at 2.57–2.62 Å, 2 Sn at 3.11–3.18 Å
S ×1 at 0.7095 0.8425 0.7310; neighbours 1 Sn at 2.60 Å, 3 In at 2.63–2.66 Å
S ×1 at 0.2867 0.1514 0.2686; neighbours 2 Sn at 2.62–2.65 Å, 2 In at 2.64 Å
S ×1 at 0.8030 0.9214 0.4608; neighbours 2 Sn at 2.48–3.40 Å, 2 In at 2.59–2.61 Å
S ×1 at 0.1915 0.0855 0.5319; neighbours 1 In at 2.56 Å, 4 Sn at 2.57–3.40 Å
S ×1 at 0.8857 0.2011 0.0260; neighbours 3 In at 2.56–2.60 Å, 2 Sn at 3.07–3.29 Å
S ×1 at 0.1101 0.8052 0.9705; neighbours 3 In at 2.51–2.59 Å, 2 Sn at 3.21–3.33 Å
S ×1 at 0.7532 0.4079 0.0947; neighbours 2 In at 2.61–2.68 Å, 3 Sn at 2.73–3.07 Å
S ×1 at 0.2429 0.6021 0.8967; neighbours 5 Sn at 2.57–3.31 Å
S ×1 at 0.5363 0.7375 0.2138; neighbours 2 In at 2.52 Å, 3 Sn at 2.68–3.40 Å
S ×1 at 0.4640 0.2622 0.7805; neighbours 2 In at 2.56–2.58 Å, 2 Sn at 2.71–2.74 Å
S ×1 at 0.9725 0.6326 0.4475; neighbours 5 Sn at 2.60–3.34 Å
S ×1 at 0.0263 0.3699 0.5547; neighbours 5 Sn at 2.69–3.18 Å
S ×1 at 0.4960 0.0061 0.9943; neighbours 6 In at 2.68–2.88 Å
S ×1 at 0.8508 0.4690 0.7870; neighbours 5 Sn at 2.55–2.99 Å
S ×1 at 0.1463 0.5294 0.2189; neighbours 1 In at 2.58 Å, 4 Sn at 2.65–3.35 Å
Volume 730.0 Å³ per formula unit, formation energy -1942 kJ/mol

### In4SnS4
Space group Pa-3 (No. 205), 72 atoms in the conventional cell
Cell: a = 12.322 Å
In ×24 at 0.7698 0.0267 0.4321; neighbours 3 S at 2.47–2.53 Å, 1 Sn at 2.77 Å
In ×8 at 0.2286 0.7286 0.7714; neighbours 3 S at 2.53 Å, 1 Sn at 2.76 Å
Sn ×8 at 0.5994 0.9006 0.0994; neighbours 4 In at 2.76 Å
S ×24 at 0.0729 0.2595 0.3240; neighbours 3 In at 2.52–2.53 Å
S ×8 at 0.5750 0.4250 0.9250; neighbours 3 In at 2.47 Å
Volume 233.9 Å³ per formula unit, formation energy -545 kJ/mol
Same arrangement of atoms: Ga4GeS4, In4GeS4, In4SnSe4